Relaxed crystal structure (computed, ±5 kJ/mol per atom)

### Zr2Al3C4
Space group P-3m1 (No. 164), 18 atoms in the conventional cell
Cell: a = 3.279 Å, c = 23.091 Å
Zr ×2 at 0.3333 0.6667 0.9416; neighbours 6 C at 2.32–2.37 Å, 3 Al at 2.99 Å, 9 Zr at 3.28–3.29 Å
Zr ×2 at 0.6667 0.3333 0.4441; neighbours 6 C at 2.29–2.50 Å, 3 Al at 2.95 Å, 9 Zr at 3.20–3.28 Å
Al ×2 at 0.3333 0.6667 0.2507; neighbours 3 C at 1.93 Å, 6 Al at 2.84–2.91 Å
Al ×2 at 0.0000 0.0000 0.3464; neighbours 3 C at 1.99 Å, 3 Al at 2.91 Å, 3 Zr at 2.95 Å
Al ×2 at 0.0000 0.0000 0.8411; neighbours 3 C at 2.09 Å, 3 Al at 2.84 Å, 3 Zr at 2.99 Å
C ×1 at 0.0000 0.0000 0.5000; neighbours 6 Zr at 2.29 Å
C ×1 at 0.0000 0.0000 0.0000; neighbours 6 Zr at 2.32 Å
C ×2 at 0.3333 0.6667 0.3736; neighbours 3 Al at 1.99 Å, 3 Zr at 2.50 Å
C ×2 at 0.6667 0.3333 0.8799; neighbours 3 Al at 2.09 Å, 3 Zr at 2.37 Å
C ×2 at 0.3333 0.6667 0.7659; neighbours 3 Al at 1.93 Å
Volume 107.5 Å³ per formula unit, formation energy -343 kJ/mol